# Relaxed crystal structures (computed, machine-learned potential, ±0.04 eV/atom)

### Rb6U2Mo4O21
Space group P-1 (No. 2), 66 atoms in the conventional cell
Cell: a = 10.085 Å, b = 10.104 Å, c = 13.007 Å, α = 76.79 °, β = 76.15 °, γ = 65.37 °
Rb ×2 at 0.5823 0.8613 0.2837; neighbours 10 O at 2.78–3.72 Å
Rb ×2 at 0.1131 0.3337 0.2726; neighbours 10 O at 2.76–3.66 Å
Rb ×2 at 0.3014 0.5510 0.5653; neighbours 8 O at 2.76–3.44 Å
Rb ×2 at 0.0344 0.2813 0.9275; neighbours 9 O at 2.76–3.47 Å
Rb ×2 at 0.8020 0.0537 0.5626; neighbours 9 O at 2.86–3.69 Å
Rb ×2 at 0.5507 0.2764 0.0715; neighbours 11 O at 2.76–3.56 Å
U ×2 at 0.2955 0.6617 0.2305; neighbours 7 O at 1.82–2.43 Å
U ×2 at 0.9113 0.0560 0.2303; neighbours 7 O at 1.81–2.42 Å
Mo ×2 at 0.7395 0.5005 0.1209; neighbours 4 O at 1.74–1.79 Å
Mo ×2 at 0.5240 0.7647 0.6345; neighbours 4 O at 1.74–1.79 Å
Mo ×2 at 0.9481 0.7106 0.4070; neighbours 4 O at 1.73–1.80 Å
Mo ×2 at 0.6921 0.9561 0.9056; neighbours 4 O at 1.74–1.79 Å
O ×2 at 0.3806 0.1176 0.4022; neighbours 1 Mo at 1.74 Å, 3 Rb at 2.91–3.24 Å
O ×2 at 0.9863 0.2471 0.4963; neighbours 1 Mo at 1.76 Å, 4 Rb at 2.94–3.08 Å
O ×2 at 0.0819 0.8708 0.6557; neighbours 1 U at 1.83 Å, 4 Rb at 2.86–3.35 Å
O ×2 at 0.3677 0.6659 0.3459; neighbours 1 U at 1.83 Å, 4 Rb at 2.86–3.44 Å
O ×2 at 0.6485 0.9088 0.0433; neighbours 1 Mo at 1.74 Å, 3 Rb at 3.01–3.51 Å
O ×2 at 0.5158 0.2730 0.4775; neighbours 1 Mo at 1.76 Å, 4 Rb at 2.94–3.19 Å
O ×2 at 0.3768 0.1175 0.1690; neighbours 1 Mo at 1.75 Å, 3 Rb at 2.76–2.91 Å
O ×2 at 0.3547 0.8489 0.7200; neighbours 1 Mo at 1.79 Å, 1 U at 2.42 Å, 2 Rb at 2.92–3.23 Å
O ×2 at 0.1609 0.3876 0.5279; neighbours 1 Mo at 1.73 Å, 3 Rb at 2.76–3.72 Å
O ×2 at 0.2147 0.4369 0.7818; neighbours 1 Mo at 1.76 Å, 4 Rb at 2.86–3.28 Å
O ×2 at 0.5443 0.5536 0.1343; neighbours 1 Mo at 1.79 Å, 1 U at 2.43 Å, 2 Rb at 2.96–3.06 Å
O ×2 at 0.1072 0.8626 0.2645; neighbours 2 U at 2.17 Å, 1 Rb at 3.02 Å
O ×2 at 0.3736 0.8484 0.1313; neighbours 1 Mo at 1.79 Å, 1 U at 2.34 Å, 2 Rb at 2.98–3.27 Å
O ×2 at 0.8201 0.3048 0.1375; neighbours 1 Mo at 1.78 Å, 1 U at 2.42 Å, 2 Rb at 3.04–3.18 Å
O ×2 at 0.8884 0.8773 0.8692; neighbours 1 Mo at 1.79 Å, 1 U at 2.39 Å, 2 Rb at 2.86–3.13 Å
O ×2 at 0.6249 0.6000 0.7153; neighbours 1 Mo at 1.79 Å, 1 U at 2.41 Å, 2 Rb at 3.03–3.13 Å
O ×2 at 0.1109 0.9974 0.8861; neighbours 1 U at 1.81 Å, 2 Rb at 2.79–3.46 Å
O ×2 at 0.1880 0.4310 0.0052; neighbours 1 Mo at 1.74 Å, 4 Rb at 3.01–3.56 Å
O ×2 at 0.0924 0.5968 0.3161; neighbours 1 Mo at 1.80 Å, 1 U at 2.36 Å, 2 Rb at 2.76–3.47 Å
O ×2 at 0.2480 0.6476 0.1083; neighbours 1 U at 1.82 Å, 2 Rb at 2.76–2.90 Å
O ×2 at 0.8268 0.8756 0.3372; neighbours 1 Mo at 1.80 Å, 1 U at 2.36 Å, 2 Rb at 2.78–3.69 Å
Volume 578.7 Å³ per formula unit, formation energy -2.485 eV/atom

### Rb6UMo4O18
Space group C2/c (No. 15), 116 atoms in the conventional cell
Cell: a = 17.143 Å, b = 11.410 Å, c = 13.839 Å, β = 127.55 °
Rb ×4 at 0.0000 0.3183 0.2500; neighbours 10 O at 2.89–3.37 Å
Rb ×8 at 0.7873 0.1407 0.8315; neighbours 9 O at 2.77–3.61 Å
Rb ×8 at 0.6407 0.8256 0.8362; neighbours 9 O at 2.87–3.54 Å
Rb ×4 at 0.0000 0.9905 0.2500; neighbours 8 O at 2.81–3.09 Å
U ×4 at 0.0000 0.5000 0.5000; neighbours 6 O at 1.82–2.26 Å
Mo ×8 at 0.7384 0.9401 0.5717; neighbours 4 O at 1.74–1.85 Å
Mo ×8 at 0.5637 0.3148 0.5456; neighbours 4 O at 1.74–1.84 Å
O ×8 at 0.7158 0.4174 0.3760; neighbours 1 Mo at 1.76 Å, 4 Rb at 2.92–3.33 Å
O ×8 at 0.0096 0.8043 0.3900; neighbours 1 Mo at 1.75 Å, 4 Rb at 2.81–3.44 Å
O ×8 at 0.0182 0.1139 0.4389; neighbours 1 Mo at 1.74 Å, 3 Rb at 2.81–3.37 Å
O ×8 at 0.5062 0.9596 0.8776; neighbours 1 U at 1.82 Å, 3 Rb at 2.89–3.10 Å
O ×8 at 0.8561 0.5975 0.4091; neighbours 1 Mo at 1.85 Å, 1 U at 2.26 Å, 2 Rb at 3.15–3.54 Å
O ×8 at 0.8228 0.8859 0.8760; neighbours 1 Mo at 1.75 Å, 3 Rb at 2.90–3.61 Å
O ×8 at 0.9186 0.6642 0.8959; neighbours 1 Mo at 1.84 Å, 1 U at 2.25 Å, 2 Rb at 2.98–3.08 Å
O ×8 at 0.1864 0.4351 0.4175; neighbours 1 Mo at 1.74 Å, 3 Rb at 2.77–2.89 Å
O ×8 at 0.8348 0.1602 0.1506; neighbours 1 Mo at 1.74 Å, 3 Rb at 2.90–3.20 Å
Volume 536.5 Å³ per formula unit, formation energy -2.369 eV/atom